Crystal structure (calculated, machine-learned potential, ±5 kJ/mol per atom)

### MgPd
Space group Pm-3m (No. 221), 2 atoms in the conventional cell
Cell: a = 3.134 Å
Mg ×1 at 0.5000 0.5000 0.5000; neighbours 8 Pd at 2.71 Å, 6 Mg at 3.13 Å
Pd ×1 at 0.0000 0.0000 0.0000; neighbours 8 Mg at 2.71 Å, 6 Pd at 3.13 Å
Volume 30.8 Å³ per formula unit, formation energy -142 kJ/mol
Same arrangement of atoms: MnNi, MnAl, PuRu, NiHg